Relaxed crystal structures (computed, ±0.05 eV per atom)

### Hf6CoAl2
Space group P-62m (No. 189), 9 atoms in the conventional cell
Cell: a = 7.820 Å, c = 3.289 Å
Hf ×3 at 0.0000 0.3976 0.0000; neighbours 4 Al at 2.91 Å, 1 Co at 3.11 Å, 12 Hf at 3.18–4.15 Å
Hf ×3 at 0.0000 0.7480 0.5000; neighbours 2 Co at 2.57 Å, 2 Al at 2.98 Å, 10 Hf at 3.18–3.41 Å
Al ×2 at 0.3333 0.6667 0.5000; neighbours 9 Hf at 2.91–2.98 Å
Co ×1 at 0.0000 0.0000 0.0000; neighbours 9 Hf at 2.57–3.11 Å, 2 Co at 3.29 Å
Volume 174.2 Å³ per formula unit, formation energy -3.25 eV per formula unit
Same arrangement of atoms: Zr6FeGa2, Zr6CoGa2, Hf6PtAl2, Hf6FeAl2

### CsPaO3
Space group Pm-3m (No. 221), 5 atoms in the conventional cell
Cell: a = 4.408 Å
Cs ×1 at 0.5000 0.5000 0.5000; neighbours 12 O at 3.12 Å
Pa ×1 at 0.0000 0.0000 0.0000; neighbours 6 O at 2.20 Å
O ×3 at 0.0000 0.0000 0.5000; neighbours 2 Pa at 2.20 Å, 4 Cs at 3.12 Å
Volume 85.6 Å³ per formula unit, formation energy -16.83 eV per formula unit
Same arrangement of atoms: EuMoO3, AgLaO3, TlSiO3, RbCuO3

### LiV2H2P4O16
Space group P1 (No. 1), 50 atoms in the conventional cell
Cell: a = 8.413 Å, b = 9.656 Å, c = 10.595 Å, α = 63.38 °, β = 76.15 °, γ = 65.00 °
Li ×1 at 0.2886 0.3089 0.8465; neighbours 3 O at 1.95–1.98 Å
Li ×1 at 0.6404 0.2586 0.3921; neighbours 4 O at 1.88–2.00 Å
V ×1 at 0.9430 0.5722 0.7936; neighbours 4 O at 1.77–1.98 Å
V ×1 at 0.5438 0.4635 0.0249; neighbours 6 O at 1.89–2.17 Å
V ×1 at 0.9108 0.9246 0.5208; neighbours 5 O at 1.81–2.09 Å
V ×1 at 0.1464 0.3301 0.1681; neighbours 5 O at 1.60–2.51 Å, 1 P at 2.33 Å
P ×1 at 0.6319 0.9776 0.3168; neighbours 2 O at 1.51–1.55 Å
P ×1 at 0.2196 0.6095 0.9295; neighbours 3 O at 1.60–1.66 Å
P ×1 at 0.0084 0.7411 0.3048; neighbours 3 O at 1.57–1.70 Å
P ×1 at 0.5948 0.1849 0.9187; neighbours 3 O at 1.55–1.67 Å
P ×1 at 0.8915 0.2524 0.5606; neighbours 3 O at 1.57–1.71 Å
P ×1 at 0.4391 0.8396 0.0533; neighbours 3 O at 1.50–1.64 Å
P ×1 at 0.2074 0.9269 0.6682; neighbours 2 O at 1.50–1.57 Å
P ×1 at 0.8607 0.3985 0.1179; neighbours 3 O at 1.54–1.60 Å, 1 V at 2.33 Å
H ×1 at 0.2420 0.2631 0.5966; neighbours 1 O at 1.00 Å
H ×1 at 0.0739 0.5024 0.5108; neighbours 1 O at 0.98 Å
H ×1 at 0.2993 0.7418 0.3536; neighbours 1 O at 0.98 Å
H ×1 at 0.0722 0.0570 0.0710; neighbours 1 O at 0.99 Å
O ×1 at 0.7833 0.1265 0.8272; neighbours 1 O at 1.48 Å, 1 P at 1.66 Å
O ×1 at 0.6043 0.8995 0.9682; neighbours 1 O at 1.46 Å, 1 P at 1.64 Å
O ×1 at 0.8053 0.4715 0.9601; neighbours 1 P at 1.60 Å, 2 V at 1.96–2.17 Å
O ×1 at 0.2514 0.1178 0.0114; neighbours 1 O at 1.41 Å, 1 Li at 1.97 Å
O ×1 at 0.4168 0.5682 0.8615; neighbours 1 P at 1.60 Å, 1 V at 1.89 Å
O ×1 at 0.6862 0.0304 0.4087; neighbours 1 P at 1.51 Å, 1 Li at 2.00 Å, 1 V at 2.09 Å
O ×1 at 0.3695 0.2129 0.5707; neighbours 1 H at 1.00 Å, 1 O at 1.32 Å
O ×1 at 0.8350 0.7784 0.6746; neighbours 2 V at 1.77–1.81 Å
O ×1 at 0.1441 0.4955 0.9053; neighbours 1 P at 1.61 Å, 1 Li at 1.98 Å, 2 V at 1.98–2.51 Å
O ×1 at 0.7866 0.8259 0.2976; neighbours 2 P at 1.55–1.70 Å
O ×1 at 0.1231 0.4526 0.6980; neighbours 1 O at 1.45 Å, 1 V at 1.87 Å, 1 Li at 1.95 Å
O ×1 at 0.8294 0.1446 0.5220; neighbours 1 P at 1.57 Å, 1 V at 1.94 Å, 1 Li at 1.96 Å
O ×1 at 0.4809 0.6858 0.0297; neighbours 1 P at 1.50 Å, 1 V at 2.00 Å
O ×1 at 0.3956 0.6747 0.3085; neighbours 1 H at 0.98 Å, 1 O at 1.45 Å
O ×1 at 0.5245 0.6099 0.5636; neighbours 1 O at 1.21 Å
O ×1 at 0.0589 0.8431 0.1417; neighbours 1 O at 1.47 Å, 1 P at 1.62 Å
O ×1 at 0.7705 0.2802 0.6984; neighbours 1 O at 1.48 Å, 1 P at 1.63 Å
O ×1 at 0.4767 0.7948 0.2142; neighbours 1 O at 1.45 Å, 1 P at 1.64 Å
O ×1 at 0.6163 0.6623 0.5874; neighbours 1 O at 1.21 Å
O ×1 at 0.0414 0.8223 0.3906; neighbours 1 P at 1.57 Å, 1 V at 1.91 Å
O ×1 at 0.6263 0.2445 0.0206; neighbours 1 P at 1.55 Å, 1 V at 1.95 Å
O ×1 at 0.4025 0.3435 0.4701; neighbours 1 O at 1.32 Å, 1 Li at 1.95 Å
O ×1 at 0.0734 0.1062 0.6506; neighbours 2 P at 1.57–1.71 Å
O ×1 at 0.9126 0.5180 0.1447; neighbours 1 P at 1.54 Å, 1 V at 2.01 Å
O ×1 at 0.1594 0.2399 0.3356; neighbours 1 V at 1.60 Å
O ×1 at 0.0560 0.4199 0.6039; neighbours 1 H at 0.98 Å, 1 O at 1.45 Å
O ×1 at 0.1413 0.8558 0.6006; neighbours 1 P at 1.50 Å, 1 V at 2.03 Å
O ×1 at 0.6920 0.3674 0.1986; neighbours 1 P at 1.54 Å, 1 Li at 1.88 Å, 1 V at 2.10 Å
O ×1 at 0.6332 0.9890 0.0353; neighbours 1 O at 1.46 Å, 1 P at 1.67 Å
O ×1 at 0.2786 0.4796 0.0931; neighbours 1 P at 1.66 Å, 2 V at 1.96–2.13 Å
O ×1 at 0.2670 0.1550 0.1212; neighbours 1 O at 1.41 Å, 1 V at 1.79 Å
O ×1 at 0.9692 0.0227 0.1033; neighbours 1 H at 0.99 Å, 1 O at 1.47 Å
Volume 348.0 Å³ per formula unit, formation energy -32.97 eV per formula unit

### Ag2AuCd
Space group Fm-3m (No. 225), 16 atoms in the conventional cell
Cell: a = 6.520 Å
Cd ×4 at 0.5000 0.5000 0.5000; neighbours 8 Ag at 2.82 Å, 6 Au at 3.26 Å
Ag ×8 at 0.2500 0.2500 0.2500; neighbours 4 Au at 2.82 Å, 4 Cd at 2.82 Å, 6 Ag at 3.26 Å
Au ×4 at 0.0000 0.0000 0.0000; neighbours 8 Ag at 2.82 Å, 6 Cd at 3.26 Å
Volume 69.3 Å³ per formula unit, formation energy -0.35 eV per formula unit
Same arrangement of atoms: MgVRh2, ZrPd2Cd, VCo2Si, CoIrAl2

### Li3Co3P4O16
Space group P2_1 (No. 4), 52 atoms in the conventional cell
Cell: a = 7.468 Å, b = 7.836 Å, c = 9.920 Å, β = 95.25 °
Li ×2 at 0.6459 0.1357 0.0759; neighbours 5 O at 1.87–2.10 Å
Li ×2 at 0.8460 0.8768 0.6727; neighbours 5 O at 1.84–2.30 Å
Li ×2 at 0.6538 0.1308 0.5803; neighbours 5 O at 1.83–2.32 Å
Co ×2 at 0.7235 0.5120 0.6240; neighbours 6 O at 1.85–2.31 Å
Co ×2 at 0.8533 0.8564 0.1813; neighbours 5 O at 1.85–1.98 Å
Co ×2 at 0.2564 0.9857 0.8775; neighbours 6 O at 1.89–2.09 Å
P ×2 at 0.4434 0.8159 0.6434; neighbours 4 O at 1.48–1.56 Å
P ×2 at 0.9460 0.6952 0.4027; neighbours 4 O at 1.48–1.60 Å
P ×2 at 0.5483 0.2955 0.8526; neighbours 4 O at 1.52–1.55 Å
P ×2 at 0.9450 0.6887 0.8918; neighbours 4 O at 1.52–1.56 Å
O ×2 at 0.6017 0.9306 0.6623; neighbours 1 P at 1.48 Å, 2 Li at 1.83–1.87 Å
O ×2 at 0.6129 0.9195 0.1482; neighbours 1 P at 1.55 Å, 1 Co at 1.86 Å, 1 Li at 1.87 Å
O ×2 at 0.8989 0.0612 0.0976; neighbours 1 P at 1.53 Å, 1 Co at 1.85 Å, 1 Li at 1.97 Å
O ×2 at 0.1322 0.1900 0.9673; neighbours 1 P at 1.56 Å, 2 Co at 1.98–2.09 Å
O ×2 at 0.1512 0.2104 0.4715; neighbours 1 P at 1.50 Å, 1 Li at 1.94 Å, 1 Co at 2.09 Å
O ×2 at 0.2043 0.1282 0.2136; neighbours 1 P at 1.53 Å, 1 Co at 1.89 Å, 1 Li at 2.30 Å
O ×2 at 0.0066 0.8651 0.8523; neighbours 1 P at 1.52 Å, 1 Li at 2.06 Å, 1 Co at 2.09 Å
O ×2 at 0.6233 0.3023 0.7157; neighbours 1 P at 1.52 Å, 1 Li at 1.93 Å, 1 Co at 2.05 Å
O ×2 at 0.9982 0.3745 0.6581; neighbours 1 P at 1.60 Å, 2 Co at 1.86–2.31 Å
O ×2 at 0.1964 0.1552 0.7231; neighbours 1 P at 1.59 Å, 2 Co at 1.89–2.05 Å
O ×2 at 0.2986 0.8834 0.5328; neighbours 1 P at 1.56 Å, 1 Co at 1.85 Å, 1 Li at 2.32 Å
O ×2 at 0.6959 0.3528 0.9616; neighbours 1 P at 1.54 Å, 1 Co at 1.91 Å, 1 Li at 2.10 Å
O ×2 at 0.5118 0.6192 0.1006; neighbours 1 P at 1.54 Å, 1 Co at 2.02 Å, 1 Li at 2.02 Å
O ×2 at 0.3467 0.8062 0.7755; neighbours 1 P at 1.55 Å, 1 Co at 1.89 Å, 1 Li at 1.99 Å
O ×2 at 0.5109 0.1338 0.3999; neighbours 1 P at 1.54 Å, 1 Co at 1.99 Å, 1 Li at 2.00 Å
O ×2 at 0.9013 0.0751 0.5870; neighbours 1 P at 1.48 Å, 2 Li at 1.84–1.89 Å
Volume 289.0 Å³ per formula unit, formation energy -55.91 eV per formula unit

### MnVH2P2O10
Space group P-1 (No. 2), 16 atoms in the conventional cell
Cell: a = 5.087 Å, b = 5.128 Å, c = 7.069 Å, α = 105.93 °, β = 107.65 °, γ = 100.93 °
Mn ×1 at 0.0000 0.0000 0.0000; neighbours 6 O at 1.87–1.90 Å
V ×1 at 0.0000 0.0000 0.5000; neighbours 6 O at 1.85–1.94 Å
P ×2 at 0.6742 0.3265 0.2314; neighbours 4 O at 1.53 Å
H ×2 at 0.3252 0.9476 0.3032; neighbours 1 O at 0.98 Å
O ×2 at 0.8798 0.0622 0.7388; neighbours 1 H at 0.98 Å, 1 Mn at 1.90 Å, 1 V at 1.93 Å
O ×2 at 0.6881 0.1339 0.3652; neighbours 1 P at 1.54 Å, 1 V at 1.94 Å
O ×2 at 0.2529 0.3652 0.6211; neighbours 1 P at 1.54 Å, 1 V at 1.85 Å
O ×2 at 0.3677 0.2396 0.0676; neighbours 1 P at 1.53 Å, 1 Mn at 1.87 Å
O ×2 at 0.8942 0.3149 0.1253; neighbours 1 P at 1.53 Å, 1 Mn at 1.87 Å
Volume 161.3 Å³ per formula unit, formation energy -33.54 eV per formula unit